Crystal structures (computed, from a machine-learned potential, ±1.2 kcal/mol per atom)

PbSb3
Space group P6_3/mmc (No. 194), 8 atoms in the conventional cell
Cell: a = 6.724 Å, c = 5.541 Å
Sb ×6; neighbours 2 Sb at 3.27 Å, 4 Pb at 3.36–3.41 Å
Pb ×2; neighbours 12 Sb at 3.36–3.41 Å
Volume 108.5 Å³ per formula unit, formation energy 20 kcal/mol

LiMg4V3O12
Space group I-42d (No. 122), 80 atoms in the conventional cell
Cell: a = 6.845 Å, c = 18.807 Å
Li ×4; neighbours 4 O at 2.23 Å
Mg ×8; neighbours 6 O at 2.06–2.15 Å
Mg ×8; neighbours 6 O at 2.00–2.15 Å
V ×8; neighbours 4 O at 1.71 Å
V ×4; neighbours 4 O at 1.71 Å
O ×16; neighbours 1 V at 1.71 Å, 2 Mg at 2.00–2.06 Å
O ×16; neighbours 1 V at 1.73 Å, 2 Mg at 2.10–2.15 Å, 1 Li at 2.23 Å
O ×16; neighbours 1 V at 1.71 Å, 2 Mg at 2.05–2.15 Å
Volume 220.3 Å³ per formula unit, formation energy -1269 kcal/mol

Cs2S5O
Space group P-1 (No. 2), 16 atoms in the conventional cell
Cell: a = 5.463 Å, b = 9.383 Å, c = 9.993 Å, α = 74.19 °, β = 74.37 °, γ = 77.05 °
Cs ×2; neighbours 2 O at 3.07 Å, 10 S at 3.45–4.54 Å
Cs ×2; neighbours 1 O at 2.93 Å, 10 S at 3.51–4.33 Å
S ×2; neighbours 1 O at 1.55 Å, 1 S at 2.02 Å, 1 Cs at 3.45 Å
S ×2; neighbours 2 S at 2.02–2.16 Å, 4 Cs at 3.59–4.37 Å
S ×2; neighbours 2 S at 2.04–2.16 Å, 5 Cs at 3.57–4.54 Å
S ×2; neighbours 2 S at 2.04 Å, 5 Cs at 3.51–4.33 Å
S ×2; neighbours 1 S at 2.05 Å, 5 Cs at 3.55–3.65 Å
O ×2; neighbours 1 S at 1.55 Å, 3 Cs at 2.93–3.08 Å
Volume 234.2 Å³ per formula unit, formation energy -155 kcal/mol

TcPt
Space group P-6m2 (No. 187), 2 atoms in the conventional cell
Cell: a = 2.746 Å, c = 4.429 Å
Tc ×1; neighbours 6 Pt at 2.72 Å, 6 Tc at 2.75 Å
Pt ×1; neighbours 6 Tc at 2.72 Å, 6 Pt at 2.75 Å
Volume 28.9 Å³ per formula unit, formation energy -4 kcal/mol